Reaction energies between solids at 0 K (computed)

KI + GaI3 = KGaI4
Formation energies (eV): KI -3.407; GaI3 -2.330; KGaI4 -6.045.
ΔE = 1×(-6.045) − 1×(-3.407) − 1×(-2.330) ≈ -0.31 ± 0.04 eV

4 TiO2 + SnO2 = Ti4SnO10
Formation energies (eV): TiO2 -9.83; SnO2 -6.00; Ti4SnO10 -44.98.
ΔE = 1×(-44.98) − 4×(-9.83) − 1×(-6.00) = 0.34 ± 0.2 eV

3 KF + HoF3 = K3HoF6
Formation energies (eV): KF -5.89; HoF3 -17.65; K3HoF6 -35.66.
ΔE = 1×(-35.66) − 3×(-5.89) − 1×(-17.65) = -0.34 ± 0.07 eV

LiF + ThF4 = LiThF5
Formation energies (eV): LiF -6.42; ThF4 -21.92; LiThF5 -28.48.
ΔE = 1×(-28.48) − 1×(-6.42) − 1×(-21.92) = -0.14 ± 0.05 eV